Crystal structure (computed, ±1.2 kcal/mol per atom)

NbNi2Sn
Space group Fm-3m (No. 225), 16 atoms in the conventional cell
Cell: a = 6.137 Å
Nb ×4 at 0.5000 0.0000 0.0000; neighbours 8 Ni at 2.66 Å, 6 Sn at 3.07 Å
Ni ×8 at 0.2500 0.7500 0.2500; neighbours 4 Nb at 2.66 Å, 4 Sn at 2.66 Å, 6 Ni at 3.07 Å
Sn ×4 at 0.0000 0.5000 0.5000; neighbours 8 Ni at 2.66 Å, 6 Nb at 3.07 Å
Volume 57.8 Å³ per formula unit, formation energy -28 kcal/mol